SrMO3, M = Zr, Mo, Ru and Rh, space group I4/mcm (No. 140) (computed, ±0.03 eV/atom)

{"compound": "SrZrO3", "a (Å)": "5.744", "c (Å)": "8.323", "energy of formation (eV/atom)": "-3.658"}
{"compound": "SrMoO3", "a (Å)": "5.590", "c (Å)": "7.937", "energy of formation (eV/atom)": "-2.621"}
{"compound": "SrRuO3", "a (Å)": "5.489", "c (Å)": "7.925", "energy of formation (eV/atom)": "-1.976"}
{"compound": "SrRhO3", "a (Å)": "5.488", "c (Å)": "7.896", "energy of formation (eV/atom)": "-1.767"}